# Crystal structures (calculated, from a machine-learned potential, ±3 kJ/mol per atom)

### LiNi4P6O21
Space group P-1 (No. 2), 128 atoms in the conventional cell
Cell: a = 7.319 Å, b = 9.168 Å, c = 21.206 Å, α = 90.28 °, β = 91.79 °, γ = 90.03 °
Li: neighbours 4 O at 1.88–2.04 Å
Ni: neighbours 5 to 6 O at 1.80–2.27 Å
P: neighbours 4 O at 1.47–1.63 Å
O: neighbours 1 to 2 P at 1.47–1.63 Å, 0 to 2 Ni at 1.80–2.27 Å, 0 to 1 Li at 1.88–2.04 Å
Volume 355.6 Å³ per formula unit, formation energy -6149 kJ/mol

---

### LiNiP3O9
Space group P2_12_12_1 (No. 19), 56 atoms in the conventional cell
Cell: a = 7.883 Å, b = 9.451 Å, c = 9.927 Å
Li ×4 at 0.0344 0.4540 0.8380
Ni ×4 at 0.1961 0.2102 0.6349
P ×4 at 0.1925 0.9892 0.3796
P ×4 at 0.1725 0.4751 0.1301
P ×4 at 0.2168 0.7268 0.8337
O ×4 at 0.9904 0.5345 0.1741
O ×4 at 0.0434 0.6647 0.8280
O ×4 at 0.1803 0.3280 0.2098
O ×4 at 0.2040 0.4226 0.6911
O ×4 at 0.1945 0.8918 0.8038
O ×4 at 0.2412 0.8526 0.3178
O ×4 at 0.2041 0.0089 0.5286
O ×4 at 0.1732 0.4383 0.9870
O ×4 at 0.1750 0.2885 0.4547
Volume 184.9 Å³ per formula unit, formation energy -3090 kJ/mol


# Polymorphs of NiP (±7 meV/atom)

1) Pbca, 25.1 Å³ per formula unit, relative energy 0 meV/atom; a = 4.885 Å, b = 6.861 Å, c = 6.001 Å
   Ni (0.987, 0.602, 0.307): 5 P at 2.24–2.33 Å, 3 Ni at 2.54–2.71 Å
   P (0.827, 0.887, 0.442): 5 Ni at 2.24–2.33 Å, 1 P at 2.40 Å

2) Cmc2_1, 24.6 Å³ per formula unit, relative energy 15 meV/atom; a = 10.081 Å, b = 5.908 Å, c = 4.957 Å
   Ni (0.146, 0.556, 0.115): 5 P at 2.24–2.34 Å, 4 Ni at 2.57–2.95 Å
   Ni (0.000, 0.056, 0.643): 6 P at 2.27–2.37 Å, 4 Ni at 2.57–2.73 Å
   P (0.161, 0.813, 0.450): 5 Ni at 2.24–2.37 Å, 1 P at 2.48 Å
   P (0.000, 0.309, 0.298): 6 Ni at 2.27–2.29 Å, 2 P at 2.48 Å

3) Cmc2_1, 24.9 Å³ per formula unit, relative energy 4 meV/atom; a = 23.868 Å, b = 5.955 Å, c = 4.905 Å
   Ni (0.938, 0.055, 0.421): 5 P at 2.24–2.36 Å, 4 Ni at 2.54–2.96 Å
   Ni (0.648, 0.057, 0.411): 6 P at 2.24–2.86 Å, 3 Ni at 2.54–2.68 Å
   Ni (0.706, 0.442, 0.384): 5 P at 2.24–2.32 Å, 3 Ni at 2.55–2.68 Å
   Ni (0.000, 0.553, 0.895): 6 P at 2.27–2.37 Å, 4 Ni at 2.53–2.77 Å
   P (0.931, 0.314, 0.091): 6 Ni at 2.24–2.86 Å, 1 P at 2.51 Å
   P (0.645, 0.308, 0.069): 5 Ni at 2.25–2.31 Å, 1 P at 2.40 Å
   P (0.789, 0.308, 0.226): 5 Ni at 2.24–2.32 Å, 1 P at 2.40 Å
   P (0.500, 0.311, 0.236): 6 Ni at 2.27–2.31 Å, 2 P at 2.51 Å

4) Pnma, 24.8 Å³ per formula unit, relative energy 6 meV/atom; a = 4.919 Å, b = 16.984 Å, c = 5.940 Å
   Ni (0.022, 0.663, 0.694): 5 P at 2.25–2.35 Å, 4 Ni at 2.55–2.95 Å
   Ni (0.505, 0.250, 0.804): 6 P at 2.27–2.37 Å, 4 Ni at 2.54–2.75 Å
   Ni (0.486, 0.041, 0.692): 6 P at 2.24–2.89 Å, 3 Ni at 2.55–2.67 Å
   P (0.329, 0.046, 0.058): 5 Ni at 2.25–2.31 Å, 1 P at 2.40 Å
   P (0.310, 0.154, 0.564): 6 Ni at 2.24–2.89 Å, 1 P at 2.49 Å
   P (0.338, 0.750, 0.560): 6 Ni at 2.26–2.30 Å, 2 P at 2.49 Å


# Polymorphs of NiP3O9

1) Pccn, 151.9 Å³ per formula unit, energy above the lowest 0 meV/atom; a = 6.292 Å, b = 10.358 Å, c = 9.324 Å
   Ni: 6 O at 1.84–2.05 Å
   P: 4 O at 1.47–1.60 Å
   O: 1 to 2 P at 1.47–1.60 Å, 0 to 1 Ni at 1.84–2.05 Å

2) Cc, 145.7 Å³ per formula unit, energy above the lowest 3 meV/atom; a = 12.707 Å, b = 18.655 Å, c = 9.086 Å, β = 125.7 °
   Ni: 6 O at 1.84–2.06 Å
   P: 4 O at 1.46–1.60 Å
   O: 1 to 2 P at 1.46–1.60 Å, 0 to 1 Ni at 1.84–2.06 Å

3) P-1, 156.0 Å³ per formula unit, energy above the lowest 71 meV/atom; a = 6.479 Å, b = 6.808 Å, c = 7.292 Å, α = 102.9 °, β = 93.5 °, γ = 93.2 °
   Ni: 6 O at 1.98–2.11 Å
   P: 4 O at 1.45–1.62 Å
   O: 1 to 2 P at 1.45–1.62 Å, 0 to 2 Ni at 1.98–2.11 Å


# ENiP, E = La, Ce, Pr, Nd, Sm, Tb, Dy, Er, Tm and Lu, space group P6_3/mmc (No. 194) (±5 kJ/mol per atom)

- LaNiP: a 4.023 Å, c 16.292 Å, volume per formula unit 57.1 Å³, shortest distance from E 3.09 Å, energy of formation −361 kJ/mol
- CeNiP: a 3.978 Å, c 15.981 Å, volume per formula unit 54.8 Å³, shortest distance from E 3.04 Å, energy of formation −379 kJ/mol
- PrNiP: a 3.981 Å, c 15.849 Å, volume per formula unit 54.4 Å³, shortest distance from E 3.02 Å, energy of formation −370 kJ/mol
- NdNiP: a 3.966 Å, c 15.742 Å, volume per formula unit 53.6 Å³, shortest distance from E 3.01 Å, energy of formation −371 kJ/mol
- SmNiP: a 3.940 Å, c 15.556 Å, volume per formula unit 52.3 Å³, shortest distance from E 2.97 Å, energy of formation −373 kJ/mol
- TbNiP: a 3.908 Å, c 15.252 Å, volume per formula unit 50.4 Å³, shortest distance from E 2.92 Å, energy of formation −378 kJ/mol
- DyNiP: a 3.901 Å, c 15.130 Å, volume per formula unit 49.8 Å³, shortest distance from E 2.91 Å, energy of formation −378 kJ/mol
- ErNiP: a 3.883 Å, c 14.957 Å, volume per formula unit 48.8 Å³, shortest distance from E 2.88 Å, energy of formation −379 kJ/mol
- TmNiP: a 3.876 Å, c 14.880 Å, volume per formula unit 48.4 Å³, shortest distance from E 2.86 Å, energy of formation −374 kJ/mol
- LuNiP: a 3.854 Å, c 14.769 Å, volume per formula unit 47.5 Å³, shortest distance from E 2.83 Å, energy of formation −370 kJ/mol